## Crystal structure (computed, machine-learned potential, ±3 kJ/mol per atom)

### KNO3
Space group R3m (No. 160), 15 atoms in the conventional cell
Cell: a = 5.397 Å, c = 8.702 Å
K ×3 at 0.3333 0.6667 0.6664
N ×3 at 0.3333 0.6667 0.1014
O ×9 at 0.4671 0.5329 0.0998
Volume 73.2 Å³ per formula unit, formation energy -508 kJ/mol